# Relaxed crystal structures (computed, ±5 kJ/mol per atom)

SrEuFeBiO6
Space group F-43m (No. 216), 40 atoms in the conventional cell
Cell: a = 8.061 Å
Sr ×4 at 0.2500 0.7500 0.7500; neighbours 12 O at 2.85 Å
Eu ×4 at 0.7500 0.7500 0.7500; neighbours 12 O at 2.85 Å
Fe ×4 at 0.0000 0.5000 0.5000; neighbours 6 O at 1.98 Å
Bi ×4 at 0.0000 0.0000 0.5000; neighbours 6 O at 2.05 Å
O ×24 at 0.7541 0.5000 0.5000; neighbours 1 Fe at 1.98 Å, 1 Bi at 2.05 Å, 2 Eu at 2.85 Å, 2 Sr at 2.85 Å
Volume 131.0 Å³ per formula unit, formation energy -2044 kJ/mol
Same arrangement of atoms: KLaDyMnO6, BaLaCrMoO6, NaSrSnNbO6, NaSrTbMnO6

---

KHCN4O5
Space group Cc (No. 9), 48 atoms in the conventional cell
Cell: a = 13.528 Å, b = 6.115 Å, c = 9.304 Å, β = 133.42 °
K ×4 at 0.1868 0.4453 0.7764; neighbours 9 O at 2.71–3.45 Å, 2 N at 2.82–3.47 Å
H ×4 at 0.2559 0.8735 0.6290; neighbours 1 N at 1.02 Å
C ×4 at 0.9642 0.2823 0.8349; neighbours 1 O at 1.22 Å, 2 N at 1.36–1.42 Å
N ×4 at 0.8488 0.4047 0.6770; neighbours 1 H at 1.02 Å, 1 N at 1.36 Å, 1 C at 1.42 Å, 1 K at 3.47 Å
N ×4 at 0.8545 0.6072 0.6218; neighbours 2 O at 1.22 Å, 1 N at 1.36 Å
N ×4 at 0.9131 0.9041 0.3436; neighbours 1 N at 1.33 Å, 1 C at 1.36 Å, 1 K at 2.82 Å
N ×4 at 0.0007 0.9651 0.9989; neighbours 2 O at 1.24 Å, 1 N at 1.33 Å
O ×4 at 0.1213 0.9906 0.6439; neighbours 1 N at 1.24 Å, 2 K at 2.92–3.45 Å
O ×4 at 0.0806 0.3434 0.9311; neighbours 1 C at 1.22 Å, 2 K at 2.71–2.78 Å
O ×4 at 0.9582 0.6664 0.6654; neighbours 1 N at 1.22 Å, 1 K at 2.84 Å
O ×4 at 0.4503 0.2891 0.9918; neighbours 1 N at 1.25 Å, 2 K at 2.77–2.80 Å
O ×4 at 0.2492 0.2134 0.5245; neighbours 1 N at 1.22 Å, 2 K at 2.78–3.31 Å
Volume 139.7 Å³ per formula unit, formation energy -507 kJ/mol

---

Rb4In2S5
Space group P-1 (No. 2), 22 atoms in the conventional cell
Cell: a = 7.517 Å, b = 9.265 Å, c = 10.778 Å, α = 72.75 °, β = 70.77 °, γ = 85.99 °
Rb ×2 at 0.7715 0.4721 0.6607; neighbours 6 S at 3.27–3.78 Å
Rb ×2 at 0.4950 0.2108 0.0841; neighbours 6 S at 3.13–3.62 Å
Rb ×2 at 0.1143 0.1807 0.9120; neighbours 7 S at 3.25–3.91 Å
Rb ×2 at 0.5389 0.1847 0.5481; neighbours 7 S at 3.32–3.70 Å
In ×2 at 0.1246 0.5922 0.8290; neighbours 4 S at 2.38–2.52 Å
In ×2 at 0.0293 0.9968 0.3412; neighbours 4 S at 2.39–2.49 Å
S ×2 at 0.2575 0.8907 0.1810; neighbours 1 In at 2.39 Å, 6 Rb at 3.22–3.72 Å
S ×2 at 0.7864 0.5209 0.9571; neighbours 2 In at 2.49–2.52 Å, 5 Rb at 3.17–3.91 Å
S ×2 at 0.7992 0.1322 0.2326; neighbours 2 In at 2.47–2.50 Å, 5 Rb at 3.13–3.69 Å
S ×2 at 0.8243 0.8414 0.5693; neighbours 2 In at 2.49 Å, 4 Rb at 3.28–3.70 Å
S ×2 at 0.2724 0.4781 0.6510; neighbours 1 In at 2.38 Å, 6 Rb at 3.25–3.78 Å
Volume 338.3 Å³ per formula unit, formation energy -1300 kJ/mol

---

Na2LiVF6
Space group Fm-3m (No. 225), 40 atoms in the conventional cell
Cell: a = 7.707 Å
Na ×8 at 0.7500 0.7500 0.2500; neighbours 12 F at 2.72 Å
Li ×4 at 0.0000 0.5000 0.0000; neighbours 6 F at 1.94 Å
V ×4 at 0.5000 0.0000 0.5000; neighbours 6 F at 1.91 Å
F ×24 at 0.0000 0.5000 0.7480; neighbours 1 V at 1.91 Å, 1 Li at 1.94 Å, 4 Na at 2.72 Å
Volume 114.5 Å³ per formula unit, formation energy -2995 kJ/mol
Same arrangement of atoms: Sr2AlBiO6, NiEu2BiO6, Rb2AuAsBr6, Cs2SmAuCl6